# Relaxed crystal structure (computed, machine-learned potential, ±0.03 eV per atom)

### Ag2Sr3Fe2S2O5
Space group I4/mmm (No. 139), 28 atoms in the conventional cell
Cell: a = 3.948 Å, c = 27.210 Å
Sr ×2 at 0.0000 0.0000 0.5000; neighbours 12 O at 2.79–2.89 Å
Sr ×4 at 0.0000 0.0000 0.3650; neighbours 4 O at 2.52 Å, 4 S at 3.10 Å
Fe ×4 at 0.0000 0.0000 0.0687; neighbours 5 O at 1.87–1.99 Å
Ag ×4 at 0.0000 0.5000 0.2500; neighbours 4 S at 2.66 Å
S ×4 at 0.0000 0.0000 0.1846; neighbours 4 Ag at 2.66 Å, 4 Sr at 3.10 Å
O ×2 at 0.0000 0.0000 0.0000; neighbours 2 Fe at 1.87 Å, 4 Sr at 2.79 Å
O ×8 at 0.0000 0.5000 0.0776; neighbours 2 Fe at 1.99 Å, 4 Sr at 2.52–2.89 Å
Volume 212.1 Å³ per formula unit, formation energy -27.53 eV per formula unit